# Crystal structure (computed, ±0.03 eV/atom)

### K2CuNbSe4
Space group Fddd (No. 70), 64 atoms in the conventional cell, origin choice 2
Cell: a = 5.717 Å, b = 13.380 Å, c = 23.673 Å
K ×16 at 0.3750 0.8750 0.6952; neighbours 8 Se at 3.44–3.60 Å
Nb ×8 at 0.3750 0.8750 0.8750; neighbours 4 Se at 2.40 Å
Cu ×8 at 0.1250 0.6250 0.6250; neighbours 4 Se at 2.45 Å
Se ×32 at 0.8680 0.7297 0.6830; neighbours 1 Nb at 2.40 Å, 1 Cu at 2.45 Å, 4 K at 3.44–3.60 Å
Volume 226.4 Å³ per formula unit, formation energy −1.053 eV/atom

* * *

# Crystal structures (±0.7 kcal/mol per atom)

### K2CuNi2S2O2
Space group I4/mmm (No. 139), 18 atoms in the conventional cell
Cell: a = 3.792 Å, c = 20.462 Å
K ×4 at 0.5000 0.5000 0.0902; neighbours 4 O at 2.65 Å, 4 S at 3.37 Å
Cu ×2 at 0.0000 0.0000 0.0000; neighbours 4 O at 1.90 Å
Ni ×4 at 0.0000 0.5000 0.2500; neighbours 4 S at 2.26 Å
S ×4 at 0.5000 0.5000 0.3102; neighbours 4 Ni at 2.26 Å, 4 K at 3.37 Å
O ×4 at 0.0000 0.5000 0.5000; neighbours 2 Cu at 1.90 Å, 4 K at 2.65 Å
Volume 147.1 Å³ per formula unit, formation energy -169 kcal/mol

### KCu3NiSe4
Space group P-43m (No. 215), 9 atoms in the conventional cell
Cell: a = 5.963 Å
K ×1 at 0.5000 0.5000 0.5000; neighbours 4 Se at 2.89 Å
Cu ×3 at 0.0000 0.5000 0.0000; neighbours 4 Se at 2.50 Å
Ni ×1 at 0.0000 0.0000 0.0000; neighbours 4 Se at 2.27 Å
Se ×4 at 0.2198 0.2198 0.2198; neighbours 1 Ni at 2.27 Å, 3 Cu at 2.50 Å, 1 K at 2.89 Å
Volume 212.0 Å³ per formula unit, formation energy -58 kcal/mol

### K3Cu5O4
Space group P2_1/c (No. 14), 48 atoms in the conventional cell
Cell: a = 9.356 Å, b = 7.337 Å, c = 13.913 Å, β = 106.97 °
K ×4 at 0.3266 0.9187 0.3970; neighbours 4 O at 2.68–3.20 Å
K ×4 at 0.2678 0.2327 0.0799; neighbours 4 O at 2.59–2.76 Å
K ×4 at 0.9042 0.3420 0.9096; neighbours 4 O at 2.65–2.77 Å
Cu ×4 at 0.6922 0.5478 0.6238; neighbours 2 O at 1.83 Å
Cu ×4 at 0.4428 0.8072 0.1114; neighbours 2 O at 1.82–1.85 Å
Cu ×4 at 0.9384 0.8364 0.2551; neighbours 2 O at 1.82–1.85 Å
Cu ×4 at 0.5628 0.0524 0.2659; neighbours 2 O at 1.83 Å
Cu ×4 at 0.9389 0.0885 0.1130; neighbours 2 O at 1.81–1.85 Å
O ×4 at 0.6137 0.0687 0.4027; neighbours 2 Cu at 1.82 Å, 4 K at 2.68–2.88 Å
O ×4 at 0.4878 0.9558 0.8717; neighbours 3 Cu at 1.83 Å, 2 K at 2.59–3.20 Å
O ×4 at 0.8702 0.6465 0.6162; neighbours 3 Cu at 1.85 Å, 2 K at 2.66–2.73 Å
O ×4 at 0.9969 0.1771 0.6086; neighbours 2 Cu at 1.81 Å, 4 K at 2.65–3.09 Å
Volume 228.4 Å³ per formula unit, formation energy -285 kcal/mol

### KCuO2
Space group Cmcm (No. 63), 16 atoms in the conventional cell
Cell: a = 4.316 Å, b = 11.630 Å, c = 5.402 Å
K ×4 at 0.0000 0.2991 0.2500; neighbours 6 O at 2.64–2.77 Å
Cu ×4 at 0.5000 0.4976 0.7500; neighbours 4 O at 1.82 Å
O ×8 at 0.5000 0.3947 0.4953; neighbours 2 Cu at 1.82 Å, 3 K at 2.64–2.77 Å
Volume 67.8 Å³ per formula unit, formation energy -107 kcal/mol

### K3Cu2O4
Space group Cmcm (No. 63), 36 atoms in the conventional cell
Cell: a = 6.084 Å, b = 8.895 Å, c = 10.831 Å
K ×8 at 0.0000 0.8477 0.4331; neighbours 6 O at 2.67–2.86 Å
K ×4 at 0.0000 0.1947 0.2500; neighbours 4 O at 2.60 Å
Cu ×4 at 0.5000 0.0000 0.5000; neighbours 4 O at 1.84 Å
Cu ×4 at 0.0000 0.5628 0.2500; neighbours 4 O at 1.94 Å
O ×16 at 0.7057 0.9361 0.6128; neighbours 2 Cu at 1.84–1.94 Å, 4 K at 2.60–2.86 Å
Volume 146.5 Å³ per formula unit, formation energy -255 kcal/mol

### K2CuP4O12
Space group Cc (No. 9), 76 atoms in the conventional cell
Cell: a = 10.891 Å, b = 12.151 Å, c = 7.828 Å, β = 100.80 °
K ×4 at 0.3339 0.1280 0.9072; neighbours 11 O at 2.71–3.44 Å
K ×4 at 0.6363 0.1375 0.5951; neighbours 8 O at 2.62–3.11 Å
Cu ×4 at 0.4695 0.3406 0.2549; neighbours 5 O at 1.94–2.42 Å
P ×4 at 0.8539 0.0745 0.3112; neighbours 4 O at 1.48–1.61 Å
P ×4 at 0.6493 0.1854 0.0812; neighbours 4 O at 1.47–1.60 Å
P ×4 at 0.3058 0.8423 0.9271; neighbours 4 O at 1.47–1.60 Å
P ×4 at 0.0841 0.9297 0.6711; neighbours 4 O at 1.48–1.59 Å
O ×4 at 0.0692 0.0513 0.6521; neighbours 1 P at 1.49 Å, 1 Cu at 1.97 Å, 1 K at 3.32 Å
O ×4 at 0.6148 0.3629 0.5273; neighbours 1 P at 1.48 Å, 1 Cu at 2.42 Å, 2 K at 2.73–2.79 Å
O ×4 at 0.4632 0.6236 0.2249; neighbours 2 P at 1.59 Å
O ×4 at 0.8716 0.9541 0.3419; neighbours 1 P at 1.49 Å, 1 Cu at 1.94 Å, 1 K at 3.11 Å
O ×4 at 0.8365 0.1481 0.4547; neighbours 1 P at 1.48 Å, 2 K at 2.62–2.74 Å
O ×4 at 0.7345 0.0824 0.1562; neighbours 2 P at 1.60 Å, 1 K at 2.89 Å
O ×4 at 0.5804 0.1569 0.9072; neighbours 1 P at 1.47 Å, 2 K at 2.64–2.71 Å
O ×4 at 0.3999 0.0804 0.5188; neighbours 1 P at 1.47 Å, 3 K at 2.62–3.30 Å
O ×4 at 0.3374 0.2350 0.2937; neighbours 1 P at 1.49 Å, 1 Cu at 1.99 Å, 2 K at 2.89–3.29 Å
O ×4 at 0.1876 0.0866 0.3423; neighbours 2 P at 1.59 Å, 1 K at 3.05 Å
O ×4 at 0.2541 0.2231 0.5766; neighbours 2 P at 1.60 Å, 1 K at 2.82 Å
O ×4 at 0.5787 0.7809 0.7193; neighbours 1 P at 1.50 Å, 1 Cu at 1.95 Å, 3 K at 3.06–3.44 Å
Volume 254.4 Å³ per formula unit, formation energy -1038 kcal/mol

### KCu4P3O12
Space group P-1 (No. 2), 40 atoms in the conventional cell
Cell: a = 7.395 Å, b = 7.813 Å, c = 9.418 Å, α = 108.28 °, β = 112.66 °, γ = 92.89 °
K ×2 at 0.6918 0.8668 0.6716; neighbours 12 O at 2.66–3.52 Å
Cu ×2 at 0.7324 0.1001 0.0966; neighbours 5 O at 1.92–2.32 Å
Cu ×2 at 0.6985 0.3853 0.7121; neighbours 5 O at 1.88–2.16 Å
Cu ×2 at 0.7304 0.4657 0.0742; neighbours 5 O at 1.93–2.34 Å
Cu ×2 at 0.0254 0.7934 0.4505; neighbours 5 O at 1.92–2.18 Å
P ×2 at 0.3000 0.5508 0.6127; neighbours 4 O at 1.51–1.56 Å
P ×2 at 0.3857 0.1460 0.7483; neighbours 4 O at 1.52–1.55 Å
P ×2 at 0.9771 0.7483 0.0547; neighbours 4 O at 1.50–1.55 Å
O ×2 at 0.8173 0.5714 0.9460; neighbours 1 P at 1.54 Å, 2 Cu at 1.93–2.03 Å
O ×2 at 0.5474 0.9816 0.1519; neighbours 1 P at 1.55 Å, 2 Cu at 1.93–2.32 Å, 1 K at 2.92 Å
O ×2 at 0.2502 0.6754 0.5076; neighbours 1 P at 1.56 Å, 2 Cu at 1.92–2.16 Å, 1 K at 3.08 Å
O ×2 at 0.8902 0.9179 0.0596; neighbours 1 P at 1.50 Å, 1 Cu at 1.92 Å, 2 K at 3.09–3.25 Å
O ×2 at 0.1356 0.7453 0.9838; neighbours 1 P at 1.55 Å, 2 Cu at 2.00 Å, 1 K at 3.41 Å
O ×2 at 0.5177 0.5400 0.6562; neighbours 1 P at 1.51 Å, 1 Cu at 1.88 Å, 2 K at 2.74–3.42 Å
O ×2 at 0.0791 0.7413 0.2303; neighbours 1 P at 1.55 Å, 2 Cu at 1.95–2.18 Å, 1 K at 3.10 Å
O ×2 at 0.4070 0.3397 0.8669; neighbours 1 P at 1.53 Å, 2 Cu at 1.93–2.34 Å
O ×2 at 0.2732 0.6491 0.7729; neighbours 1 P at 1.56 Å, 2 Cu at 1.93–1.97 Å
O ×2 at 0.5126 0.1520 0.6556; neighbours 1 P at 1.52 Å, 1 Cu at 2.02 Å, 2 K at 2.66–2.81 Å
O ×2 at 0.8393 0.6357 0.4818; neighbours 1 P at 1.52 Å, 1 Cu at 1.97 Å, 1 K at 2.71 Å
O ×2 at 0.8349 0.9390 0.3763; neighbours 1 P at 1.55 Å, 2 Cu at 1.92–2.11 Å, 1 K at 3.52 Å
Volume 233.8 Å³ per formula unit, formation energy -887 kcal/mol

### K2CuP2O7
Space group P-42_1m (No. 113), 24 atoms in the conventional cell
Cell: a = 8.042 Å, c = 5.414 Å
K ×4 at 0.3341 0.1659 0.4919; neighbours 8 O at 2.66–2.96 Å
Cu ×2 at 0.5000 0.5000 0.0000; neighbours 4 O at 1.93 Å
P ×4 at 0.3664 0.8664 0.9777; neighbours 4 O at 1.49–1.62 Å
O ×2 at 0.5000 0.0000 0.8746; neighbours 2 P at 1.62 Å, 2 K at 2.80 Å
O ×8 at 0.5774 0.2953 0.8556; neighbours 1 P at 1.53 Å, 1 Cu at 1.93 Å, 2 K at 2.81–2.96 Å
O ×4 at 0.3662 0.8662 0.2527; neighbours 1 P at 1.49 Å, 3 K at 2.66–2.75 Å
Volume 175.1 Å³ per formula unit, formation energy -643 kcal/mol